Crystal structures (computed, machine-learned potential, ±0.03 eV/atom)

### Sr2CrOsO6
Space group R-3 (No. 148), 30 atoms in the conventional cell
Cell: a = 5.519 Å, c = 13.383 Å
Sr ×6 at 0.0000 0.0000 0.2502
Cr ×3 at 0.0000 0.0000 0.5000
Os ×3 at 0.0000 0.0000 0.0000
O ×18 at 0.7941 0.6654 0.4165
Volume 117.7 Å³ per formula unit, formation energy -2.386 eV/atom
Same arrangement of atoms: Ba2LaIrO6, MgNiLa2O6, NiLa2MnO6, Sr2CoRuO6

---

### Co7Sb2O12
Space group C2/c (No. 15), 84 atoms in the conventional cell
Cell: a = 8.561 Å, b = 8.626 Å, c = 13.330 Å, β = 107.22 °
Co ×8 at 0.6568 0.6389 0.0789
Co ×4 at 0.0000 0.6411 0.7500
Co ×8 at 0.9216 0.7403 0.3381
Co ×4 at 0.0000 0.5000 0.0000
Co ×4 at 0.2500 0.7500 0.0000
Sb ×8 at 0.6723 0.5066 0.8359
O ×8 at 0.9838 0.7333 0.4944
O ×8 at 0.5720 0.5074 0.6755
O ×8 at 0.1585 0.2338 0.8270
O ×8 at 0.2567 0.4997 0.5110
O ×8 at 0.8250 0.2208 0.1650
O ×8 at 0.1018 0.4983 0.1693
Volume 235.1 Å³ per formula unit, formation energy -1.428 eV/atom